Relaxed crystal structures (calculated, ±5 kJ/mol per atom)

MgGa4W2O12
Space group P2 (No. 3), 19 atoms in the conventional cell
Cell: a = 4.647 Å, b = 8.996 Å, c = 4.670 Å, β = 90.79 °
Mg ×1 at 0.5000 0.8163 0.0000; neighbours 6 O at 1.86–2.19 Å
Ga ×1 at 0.0000 0.6620 0.0000; neighbours 6 O at 1.93–2.04 Å
Ga ×1 at 0.0000 0.3434 0.0000; neighbours 6 O at 1.98–2.04 Å
Ga ×1 at 0.5000 0.8384 0.5000; neighbours 6 O at 1.97–2.01 Å
Ga ×1 at 0.5000 0.1720 0.5000; neighbours 6 O at 1.97–2.10 Å
W ×1 at 0.0000 0.0156 0.0000; neighbours 6 O at 1.90–2.05 Å
W ×1 at 0.5000 0.4980 0.5000; neighbours 6 O at 1.93–2.07 Å
O ×2 at 0.1705 0.8383 0.2182; neighbours 1 Mg at 1.86 Å, 2 Ga at 2.01–2.04 Å, 1 W at 2.05 Å
O ×2 at 0.1823 0.1726 0.2076; neighbours 1 W at 1.90 Å, 2 Ga at 2.00 Å
O ×2 at 0.1910 0.5071 0.2146; neighbours 2 Ga at 1.93–1.98 Å, 1 W at 1.95 Å
O ×2 at 0.3241 0.9953 0.7328; neighbours 2 Ga at 1.97–2.10 Å, 1 W at 1.98 Å, 1 Mg at 2.19 Å
O ×2 at 0.3291 0.6763 0.7227; neighbours 2 Ga at 1.97–2.02 Å, 1 Mg at 1.97 Å, 1 W at 2.07 Å
O ×2 at 0.3140 0.3376 0.7007; neighbours 1 W at 1.93 Å, 2 Ga at 1.97–2.04 Å
Volume 195.2 Å³ per formula unit, formation energy -3880 kJ/mol

Ba2SmCrO6
Space group P4_2/mnm (No. 136), 20 atoms in the conventional cell
Cell: a = 5.837 Å, c = 8.328 Å
Ba ×4 at 0.0000 0.5000 0.2500; neighbours 12 O at 2.92–2.94 Å
Sm ×2 at 0.5000 0.5000 0.5000; neighbours 6 O at 2.22–2.31 Å
Cr ×2 at 0.5000 0.5000 0.0000; neighbours 6 O at 1.81–1.92 Å
O ×4 at 0.2196 0.7804 0.5000; neighbours 1 Cr at 1.81 Å, 1 Sm at 2.31 Å, 4 Ba at 2.94 Å
O ×4 at 0.2685 0.7315 0.0000; neighbours 1 Cr at 1.91 Å, 1 Sm at 2.22 Å, 4 Ba at 2.94 Å
O ×4 at 0.5000 0.5000 0.2308; neighbours 1 Cr at 1.92 Å, 1 Sm at 2.24 Å, 4 Ba at 2.92 Å
Volume 141.9 Å³ per formula unit, formation energy -2784 kJ/mol

NaH3Se2O6
Space group Pc (No. 7), 24 atoms in the conventional cell
Cell: a = 4.509 Å, b = 6.046 Å, c = 11.172 Å, β = 112.65 °
Na ×2 at 0.0047 0.7438 0.9984; neighbours 6 O at 2.31–2.52 Å
H ×2 at 0.9651 0.2268 0.0216; neighbours 1 O at 0.99 Å
H ×2 at 0.8076 0.3232 0.6866; neighbours 1 O at 0.99 Å
H ×2 at 0.2030 0.8135 0.8135; neighbours 1 O at 1.03 Å
Se ×2 at 0.6872 0.8734 0.6588; neighbours 3 O at 1.63–1.77 Å
Se ×2 at 0.3184 0.3907 0.8426; neighbours 3 O at 1.66–1.81 Å
O ×2 at 0.4702 0.3556 0.3480; neighbours 1 Se at 1.67 Å, 1 Na at 2.42 Å
O ×2 at 0.1555 0.3996 0.9528; neighbours 1 Se at 1.66 Å, 1 Na at 2.31 Å
O ×2 at 0.0253 0.9285 0.7995; neighbours 1 H at 1.03 Å, 1 Se at 1.75 Å, 1 Na at 2.52 Å
O ×2 at 0.9737 0.4362 0.6940; neighbours 1 H at 0.99 Å, 1 Se at 1.81 Å, 1 Na at 2.49 Å
O ×2 at 0.8636 0.9046 0.5435; neighbours 1 H at 0.99 Å, 1 Se at 1.77 Å, 1 Na at 2.33 Å
O ×2 at 0.5258 0.8804 0.1404; neighbours 1 Se at 1.63 Å, 1 Na at 2.42 Å
Volume 140.6 Å³ per formula unit, formation energy -1329 kJ/mol

Sc2AuTl
Space group Cm (No. 8), 8 atoms in the conventional cell
Cell: a = 11.407 Å, b = 3.414 Å, c = 4.737 Å, β = 113.56 °
Sc ×2 at 0.7223 0.0000 0.3418; neighbours 3 Au at 2.85–3.71 Å, 4 Tl at 2.97 Å, 6 Sc at 3.33–3.41 Å
Sc ×2 at 0.9981 0.5000 0.6273; neighbours 4 Au at 2.90–2.94 Å, 4 Tl at 3.25–3.39 Å, 6 Sc at 3.33–3.41 Å
Tl ×2 at 0.7755 0.5000 0.8926; neighbours 2 Au at 2.94 Å, 8 Sc at 2.97–3.39 Å, 2 Tl at 3.41 Å
Au ×2 at 0.0041 0.0000 0.1383; neighbours 7 Sc at 2.85–3.71 Å, 2 Tl at 2.94 Å
Volume 84.5 Å³ per formula unit, formation energy -183 kJ/mol